Crystal structures (computed, ±5 kJ/mol per atom)

Sr2HfSnO6
Space group Fm-3m (No. 225), 40 atoms in the conventional cell
Cell: a = 8.137 Å
Sr ×8; neighbours 12 O at 2.88 Å
Hf ×4; neighbours 6 O at 2.05 Å
Sn ×4; neighbours 6 O at 2.02 Å
O ×24; neighbours 1 Sn at 2.02 Å, 1 Hf at 2.05 Å, 4 Sr at 2.88 Å
Volume 134.7 Å³ per formula unit, formation energy -3043 kJ/mol
Same arrangement of atoms: Rb2HgAlBr6, Rb2GaAuCl6, Rb2KTmCl6, Rb2CuFeF6

---

Ni2Ga
Space group P-3m1 (No. 164), 3 atoms in the conventional cell
Cell: a = 2.660 Å, c = 5.811 Å
Ga ×1; neighbours 6 Ni at 2.46 Å, 6 Ga at 2.66 Å
Ni ×2; neighbours 3 Ga at 2.46 Å, 9 Ni at 2.49–2.66 Å
Volume 35.6 Å³ per formula unit, formation energy -40 kJ/mol

---

Pd3Tl
Space group Pm-3m (No. 221), 4 atoms in the conventional cell
Cell: a = 4.000 Å
Tl ×1; neighbours 12 Pd at 2.83 Å
Pd ×3; neighbours 4 Tl at 2.83 Å, 8 Pd at 2.83 Å
Volume 64.0 Å³ per formula unit, formation energy -117 kJ/mol
Same arrangement of atoms: Pt3Cd, K3Th, LiDy3, RbEu3

---

ErRu2Ge2
Space group I4/mmm (No. 139), 10 atoms in the conventional cell
Cell: a = 4.215 Å, c = 9.687 Å
Er ×2; neighbours 8 Ru at 3.21 Å, 10 Ge at 3.23–3.59 Å, 4 Er at 4.22 Å
Ge ×4; neighbours 4 Ru at 2.41 Å, 1 Ge at 2.51 Å, 5 Er at 3.23–3.59 Å
Ru ×4; neighbours 4 Ge at 2.41 Å, 4 Ru at 2.98 Å, 4 Er at 3.21 Å
Volume 86.1 Å³ per formula unit, formation energy -328 kJ/mol
Same arrangement of atoms: SrPd2As2, ThCu2Ge2, HoNi2Si2, SrRu2Ge2

---

H2O
Space group P1 (No. 1), 36 atoms in the conventional cell
Cell: a = 4.398 Å, b = 7.892 Å, c = 9.619 Å, α = 76.93 °, β = 89.69 °, γ = 83.31 °
H ×1; neighbours 1 O at 0.97 Å
H ×1; neighbours 1 O at 0.98 Å
H ×1; neighbours 1 O at 0.97 Å
H ×1; neighbours 1 O at 0.97 Å
H ×1; neighbours 1 O at 0.97 Å
H ×1; neighbours 1 O at 0.98 Å
H ×1; neighbours 1 O at 0.97 Å
H ×1; neighbours 1 O at 0.98 Å
H ×1; neighbours 1 O at 0.98 Å
H ×1; neighbours 1 O at 0.98 Å
H ×1; neighbours 1 O at 0.98 Å
H ×1; neighbours 1 O at 0.98 Å
H ×1; neighbours 1 O at 0.98 Å
H ×1; neighbours 1 O at 0.97 Å
H ×1; neighbours 1 O at 0.98 Å
H ×1; neighbours 1 O at 0.97 Å
H ×1; neighbours 1 O at 0.98 Å
H ×1; neighbours 1 O at 0.98 Å
H ×1; neighbours 1 O at 0.97 Å
H ×1; neighbours 1 O at 0.97 Å
H ×1; neighbours 1 O at 0.98 Å
H ×1; neighbours 1 O at 0.98 Å
H ×1; neighbours 1 O at 0.97 Å
H ×1; neighbours 1 O at 0.98 Å
O ×1; neighbours 2 H at 0.97 Å
O ×1; neighbours 2 H at 0.97 Å
O ×1; neighbours 2 H at 0.97 Å
O ×1; neighbours 2 H at 0.97 Å
O ×1; neighbours 2 H at 0.97 Å
O ×1; neighbours 2 H at 0.98 Å
O ×1; neighbours 2 H at 0.97 Å
O ×1; neighbours 2 H at 0.98 Å
O ×1; neighbours 2 H at 0.97 Å
O ×1; neighbours 2 H at 0.97 Å
O ×1; neighbours 2 H at 0.98 Å
O ×1; neighbours 2 H at 0.97 Å
Volume 26.9 Å³ per formula unit, formation energy -318 kJ/mol

---

CaVF5
Space group P2_1/c (No. 14), 28 atoms in the conventional cell
Cell: a = 5.440 Å, b = 10.089 Å, c = 7.609 Å, β = 110.09 °
Ca ×4; neighbours 7 F at 2.21–2.42 Å
V ×4; neighbours 6 F at 1.87–1.99 Å
F ×4; neighbours 1 V at 1.95 Å, 2 Ca at 2.32–2.41 Å
F ×4; neighbours 1 V at 1.93 Å, 2 Ca at 2.30–2.39 Å
F ×4; neighbours 1 V at 1.87 Å, 1 Ca at 2.21 Å
F ×4; neighbours 1 V at 1.87 Å, 1 Ca at 2.21 Å
F ×4; neighbours 2 V at 1.98 Å, 1 Ca at 2.42 Å
Volume 98.0 Å³ per formula unit, formation energy -2455 kJ/mol

---

Crystal structure (±0.7 kcal/mol per atom)

### Rb4WS3O14
Space group P2_1/c (No. 14), 88 atoms in the conventional cell
Cell: a = 9.613 Å, b = 13.922 Å, c = 14.331 Å, β = 131.61 °
Rb ×4; neighbours 11 O at 2.87–3.75 Å
Rb ×4; neighbours 10 O at 2.76–3.57 Å
Rb ×4; neighbours 9 O at 2.77–3.21 Å
Rb ×4; neighbours 10 O at 2.90–3.74 Å
W ×4; neighbours 6 O at 1.72–2.25 Å
S ×4; neighbours 4 O at 1.44–1.52 Å
S ×4; neighbours 4 O at 1.45–1.57 Å
S ×4; neighbours 4 O at 1.46–1.53 Å
O ×4; neighbours 1 W at 1.72 Å, 3 Rb at 2.87–3.35 Å
O ×4; neighbours 1 W at 1.73 Å, 3 Rb at 2.92–3.57 Å
O ×4; neighbours 1 S at 1.57 Å, 1 W at 1.96 Å, 1 Rb at 2.90 Å
O ×4; neighbours 1 S at 1.52 Å, 1 W at 2.01 Å, 2 Rb at 3.41–3.73 Å
O ×4; neighbours 1 S at 1.53 Å, 1 W at 2.10 Å, 2 Rb at 3.17–3.21 Å
O ×4; neighbours 1 S at 1.49 Å, 1 W at 2.25 Å, 2 Rb at 2.99–3.20 Å
O ×4; neighbours 1 S at 1.46 Å, 3 Rb at 2.86–2.91 Å
O ×4; neighbours 1 S at 1.45 Å, 3 Rb at 2.90–3.06 Å
O ×4; neighbours 1 S at 1.45 Å, 4 Rb at 2.89–3.74 Å
O ×4; neighbours 1 S at 1.46 Å, 4 Rb at 2.79–3.75 Å
O ×4; neighbours 1 S at 1.44 Å, 3 Rb at 2.77–3.14 Å
O ×4; neighbours 1 S at 1.45 Å, 3 Rb at 3.09–3.13 Å
O ×4; neighbours 1 S at 1.46 Å, 4 Rb at 2.97–3.62 Å
O ×4; neighbours 1 S at 1.44 Å, 3 Rb at 2.76–2.94 Å
Volume 358.5 Å³ per formula unit, formation energy -1037 kcal/mol